## Relaxed crystal structures (computed, machine-learned potential, ±0.03 eV/atom)

Li2CoSiO4
Space group Pna2_1 (No. 33), 32 atoms in the conventional cell
Cell: a = 10.650 Å, b = 5.006 Å, c = 6.226 Å
Li ×4 at 0.5753 0.7954 0.8706
Li ×4 at 0.6618 0.1898 0.1207
Co ×4 at 0.8335 0.6889 0.1175
Si ×4 at 0.5870 0.6878 0.3692
O ×4 at 0.5565 0.2016 0.8695
O ×4 at 0.5890 0.3614 0.3682
O ×4 at 0.6609 0.7909 0.5842
O ×4 at 0.6587 0.7957 0.1534
Volume 83.0 Å³ per formula unit, formation energy -2.477 eV/atom

LiCoSiO4
Space group I-4 (No. 82), 14 atoms in the conventional cell
Cell: a = 4.388 Å, c = 8.491 Å
Li ×2 at 0.5000 0.5000 0.5000
Co ×2 at 0.5000 0.0000 0.2500
Si ×2 at 0.5000 0.5000 0.0000
O ×8 at 0.7571 0.8113 0.3919
Volume 81.7 Å³ per formula unit, formation energy -2.208 eV/atom